Reaction energies between solids at 0 K (calculated, from a machine-learned potential)

2 CdCl2 + ZrS2 = 2 CdS + ZrCl4   -0.05 ± 0.2 eV
4 GdBr3 + 3 HfS2 = 2 Gd2S3 + 3 HfBr4   3.64 ± 0.6 eV

* * *

3 CaTe + 2 AlBr3 ⟶ 3 CaBr2 + Al2Te3   -2.04 ± 0.4 eV
BaTe + CdS ⟶ BaS + CdTe   -0.16 ± 0.12 eV
SrO + ZnS ⟶ SrS + ZnO   -0.38 ± 0.09 eV
LaF3 + NdI3 ⟶ LaI3 + NdF3   -0.56 ± 0.06 eV
Zn3N2 + 2 GaCl3 ⟶ 3 ZnCl2 + 2 GaN   -4.73 ± 0.4 eV
La2Se3 + 2 GdBr3 ⟶ 2 LaBr3 + Gd2Se3   -0.85 ± 0.4 eV

* * *

2 Rb2Se + HfBr4 ⟶ 4 RbBr + HfSe2   -135 ± 8 kcal/mol
Li2O + CdBr2 ⟶ 2 LiBr + CdO   -10 ± 2 kcal/mol
3 CdI2 + Lu2Te3 ⟶ 3 CdTe + 2 LuI3   -11 ± 10 kcal/mol